Relaxed crystal structures (calculated, machine-learned potential, ±1.2 kcal/mol per atom)

MgCuTb2Ge4O12
Space group P1 (No. 1), 20 atoms in the conventional cell
Cell: a = 5.230 Å, b = 7.192 Å, c = 7.532 Å, α = 68.12 °, β = 89.42 °, γ = 80.58 °
Tb ×1 at 0.0493 0.7627 0.4262; neighbours 7 O at 2.24–2.71 Å
Tb ×1 at 0.9711 0.2188 0.5601; neighbours 7 O at 2.24–2.51 Å
Mg ×1 at 0.0797 0.7263 0.9211; neighbours 5 O at 2.00–2.16 Å
Cu ×1 at 0.9819 0.0768 0.0140; neighbours 3 O at 1.97–2.06 Å
Ge ×1 at 0.5379 0.8793 0.7644; neighbours 4 O at 1.87–1.90 Å
Ge ×1 at 0.4734 0.1519 0.2216; neighbours 4 O at 1.72–1.78 Å
Ge ×1 at 0.5800 0.5785 0.2191; neighbours 4 O at 1.72–1.80 Å
Ge ×1 at 0.4383 0.4116 0.7768; neighbours 4 O at 1.69–1.80 Å
O ×1 at 0.8576 0.8705 0.6504; neighbours 1 Ge at 1.87 Å, 1 Mg at 2.16 Å, 2 Tb at 2.27–2.51 Å
O ×1 at 0.2380 0.0591 0.3786; neighbours 1 Ge at 1.74 Å, 2 Tb at 2.40 Å
O ×1 at 0.7613 0.5680 0.4128; neighbours 1 Ge at 1.72 Å, 2 Tb at 2.24–2.41 Å
O ×1 at 0.2350 0.4236 0.5926; neighbours 1 Ge at 1.72 Å, 2 Tb at 2.25–2.33 Å
O ×1 at 0.3709 0.6778 0.7359; neighbours 2 Ge at 1.80–1.89 Å, 1 Mg at 2.13 Å, 1 Tb at 2.71 Å
O ×1 at 0.6447 0.3064 0.2949; neighbours 2 Ge at 1.77–1.80 Å, 1 Tb at 2.47 Å
O ×1 at 0.7169 0.6902 0.9963; neighbours 2 Ge at 1.77–1.90 Å, 1 Mg at 2.00 Å
O ×1 at 0.7476 0.2901 0.7883; neighbours 1 Ge at 1.69 Å, 1 Cu at 2.06 Å, 1 Tb at 2.24 Å
O ×1 at 0.2493 0.6614 0.1868; neighbours 1 Ge at 1.72 Å, 1 Mg at 2.05 Å, 1 Tb at 2.36 Å
O ×1 at 0.7268 0.9744 0.2041; neighbours 1 Ge at 1.72 Å, 1 Cu at 1.97 Å, 1 Tb at 2.30 Å
O ×1 at 0.2165 0.9918 0.8353; neighbours 1 Ge at 1.90 Å, 1 Cu at 2.01 Å, 1 Mg at 2.02 Å, 1 Tb at 2.34 Å
O ×1 at 0.2988 0.3195 0.0041; neighbours 2 Ge at 1.78 Å
Volume 258.9 Å³ per formula unit, formation energy -1080 kcal/mol

CaZn
Space group Pm-3m (No. 221), 2 atoms in the conventional cell
Cell: a = 3.677 Å
Ca ×1 at 0.5000 0.5000 0.5000; neighbours 8 Zn at 3.18 Å, 6 Ca at 3.68 Å
Zn ×1 at 0.0000 0.0000 0.0000; neighbours 8 Ca at 3.18 Å
Volume 49.7 Å³ per formula unit, formation energy -8 kcal/mol

LaCrAsO
Space group P4/nmm (No. 129), 8 atoms in the conventional cell, origin choice 2
Cell: a = 4.033 Å, c = 9.001 Å
La ×2 at 0.2500 0.2500 0.8632; neighbours 4 O at 2.36 Å, 4 As at 3.37 Å, 4 Cr at 3.84 Å
Cr ×2 at 0.2500 0.7500 0.5000; neighbours 4 As at 2.50 Å, 4 Cr at 2.85 Å, 4 La at 3.84 Å
As ×2 at 0.2500 0.2500 0.3358; neighbours 4 Cr at 2.50 Å, 4 La at 3.37 Å
O ×2 at 0.2500 0.7500 0.0000; neighbours 4 La at 2.36 Å
Volume 73.2 Å³ per formula unit, formation energy -181 kcal/mol

CaB2O10
Space group C2/c (No. 15), 52 atoms in the conventional cell
Cell: a = 17.073 Å, b = 5.784 Å, c = 7.663 Å, β = 96.93 °
Ca ×4 at 0.0000 0.1313 0.7500; neighbours 8 O at 2.25–2.53 Å
B ×8 at 0.4222 0.1215 0.6244; neighbours 3 O at 1.26–1.44 Å
O ×8 at 0.3958 0.3515 0.6226; neighbours 1 B at 1.40 Å, 1 O at 1.58 Å, 1 Ca at 2.51 Å
O ×8 at 0.4133 0.9131 0.6649; neighbours 1 B at 1.26 Å, 1 Ca at 2.25 Å
O ×8 at 0.2736 0.3892 0.3042; neighbours 1 O at 1.21 Å
O ×8 at 0.4758 0.2789 0.5545; neighbours 1 B at 1.44 Å, 1 O at 1.58 Å, 2 Ca at 2.47–2.53 Å
O ×8 at 0.2618 0.8862 0.3420; neighbours 1 O at 1.21 Å
Volume 187.8 Å³ per formula unit, formation energy -384 kcal/mol

Ta4Fe4Si7
Space group I4/mmm (No. 139), 60 atoms in the conventional cell
Cell: a = 12.495 Å, c = 4.985 Å
Ta ×8 at 0.6348 0.6348 0.5000; neighbours 7 Si at 2.64–2.81 Å, 4 Fe at 2.97 Å, 6 Ta at 3.09–3.37 Å
Ta ×8 at 0.6916 0.5000 0.0000; neighbours 7 Si at 2.61–2.82 Å, 4 Fe at 3.00 Å, 6 Ta at 3.09–3.39 Å
Fe ×16 at 0.1502 0.6502 0.7500; neighbours 6 Si at 2.28–2.36 Å, 3 Fe at 2.49–3.53 Å, 4 Ta at 2.97–3.00 Å
Si ×8 at 0.7920 0.7920 0.5000; neighbours 4 Fe at 2.28 Å, 5 Ta at 2.61–2.81 Å
Si ×8 at 0.7975 0.5000 0.5000; neighbours 4 Fe at 2.35 Å, 4 Ta at 2.64–2.82 Å
Si ×8 at 0.9059 0.5000 0.0000; neighbours 1 Si at 2.35 Å, 4 Fe at 2.36 Å, 1 Ta at 2.68 Å
Si ×4 at 0.5000 0.5000 0.2508; neighbours 2 Si at 2.48–2.50 Å, 8 Ta at 2.69 Å
Volume 194.6 Å³ per formula unit, formation energy -179 kcal/mol

Mg14CoSb
Space group P-6m2 (No. 187), 16 atoms in the conventional cell
Cell: a = 6.270 Å, c = 10.018 Å
Mg ×3 at 0.6618 0.8309 0.0000; neighbours 10 Mg at 3.00–3.18 Å, 2 Co at 3.14 Å
Mg ×3 at 0.6682 0.8341 0.5000; neighbours 10 Mg at 3.07–3.21 Å, 2 Sb at 3.13 Å
Mg ×6 at 0.8293 0.1707 0.2365; neighbours 1 Co at 2.96 Å, 10 Mg at 3.00–3.21 Å, 1 Sb at 3.18 Å
Mg ×2 at 0.3333 0.6667 0.2527; neighbours 12 Mg at 3.07–3.14 Å
Co ×1 at 0.6667 0.3333 0.0000; neighbours 12 Mg at 2.96–3.14 Å
Sb ×1 at 0.6667 0.3333 0.5000; neighbours 12 Mg at 3.13–3.18 Å
Volume 341.1 Å³ per formula unit, formation energy 6 kcal/mol

SmGaGe2O7
Space group P2_1/c (No. 14), 44 atoms in the conventional cell
Cell: a = 7.170 Å, b = 6.557 Å, c = 12.765 Å, β = 117.55 °
Sm ×4 at 0.2620 0.3536 0.0256; neighbours 9 O at 2.31–2.66 Å
Ga ×4 at 0.2880 0.3991 0.7688; neighbours 5 O at 1.85–1.99 Å
Ge ×4 at 0.2847 0.6578 0.5424; neighbours 4 O at 1.70–1.77 Å
Ge ×4 at 0.2012 0.9114 0.7787; neighbours 4 O at 1.74–1.79 Å
O ×4 at 0.0692 0.3757 0.8077; neighbours 1 Ge at 1.75 Å, 1 Ga at 1.86 Å, 1 Sm at 2.47 Å
O ×4 at 0.0889 0.8266 0.5192; neighbours 1 Ge at 1.70 Å, 2 Sm at 2.31–2.42 Å
O ×4 at 0.7175 0.6101 0.7803; neighbours 1 Ge at 1.74 Å, 1 Ga at 1.99 Å, 1 Sm at 2.42 Å
O ×4 at 0.2463 0.9991 0.9216; neighbours 2 Ge at 1.77–1.79 Å, 1 Sm at 2.65 Å
O ×4 at 0.2922 0.4493 0.6276; neighbours 1 Ge at 1.73 Å, 1 Ga at 1.85 Å, 1 Sm at 2.33 Å
O ×4 at 0.4907 0.8365 0.5777; neighbours 1 Ge at 1.77 Å, 1 Ga at 1.91 Å, 2 Sm at 2.50–2.66 Å
O ×4 at 0.3487 0.6879 0.8144; neighbours 1 Ge at 1.74 Å, 1 Ga at 1.97 Å, 1 Sm at 2.60 Å
Volume 133.0 Å³ per formula unit, formation energy -641 kcal/mol

La5Ru2
Space group C2/c (No. 15), 28 atoms in the conventional cell
Cell: a = 16.777 Å, b = 6.686 Å, c = 7.407 Å, β = 95.36 °
La ×8 at 0.0927 0.8907 0.9097; neighbours 4 Ru at 2.76–4.24 Å, 12 La at 3.63–4.21 Å
La ×8 at 0.2146 0.4252 0.8175; neighbours 3 Ru at 2.88–3.28 Å, 12 La at 3.59–5.14 Å
La ×4 at 0.5000 0.9248 0.7500; neighbours 4 Ru at 3.04–3.07 Å, 12 La at 3.59–5.14 Å
Ru ×8 at 0.1104 0.7151 0.5789; neighbours 9 La at 2.76–4.24 Å
Volume 206.8 Å³ per formula unit, formation energy -25 kcal/mol